# Polymorphs of LiErP4O12 (computed, machine-learned potential, ±12 kJ/mol)

1) C2/c, 215.6 Å³ per formula unit, relative energy 0.0 kJ/mol
   Li: 4 O at 1.95–1.97 Å
   Er: 8 O at 2.26–2.48 Å
   P: 4 O at 1.48–1.60 Å
   O: 1 to 2 P at 1.48–1.60 Å, 0 to 1 Li at 1.95–1.97 Å, 0 to 1 Er at 2.26–2.48 Å

2) Cc, 220.0 Å³ per formula unit, relative energy 43.5 kJ/mol
   Li: 4 O at 1.87–2.13 Å
   Er: 8 O at 2.26–2.48 Å
   P: 4 O at 1.48–1.60 Å
   O: 1 to 2 P at 1.48–1.60 Å, 0 to 1 Er at 2.26–2.48 Å, 0 to 1 Li at 1.87–2.13 Å

# Polymorphs of ErP (±1.3 kJ/mol)

a) Fm-3m, 43.5 Å³ per formula unit, energy above the lowest 0.0 kJ/mol; a = 5.582 Å
   Er (0.000, 0.000, 0.500): 6 P at 2.79 Å, 12 Er at 3.95 Å
   P (0.500, 0.000, 0.500): 6 Er at 2.79 Å
b) Pm-3m, 39.5 Å³ per formula unit, energy above the lowest 114.5 kJ/mol; a = 3.407 Å
   Er (0.000, 0.000, 0.000): 8 P at 2.95 Å, 6 Er at 3.41 Å
   P (0.500, 0.500, 0.500): 8 Er at 2.95 Å

# Polymorphs of ErP5O14 (±7 meV/atom)

a) Pnma, 243.5 Å³ per formula unit, energy above the lowest 1 meV/atom; a = 8.655 Å, b = 12.668 Å, c = 8.882 Å
   Er: 8 O at 2.25–2.47 Å
   P: 4 O at 1.46–1.62 Å
   O: 1 to 2 P at 1.46–1.62 Å, 0 to 1 Er at 2.25–2.47 Å

b) C2/c, 251.3 Å³ per formula unit, energy above the lowest 0 meV/atom; a = 12.822 Å, b = 12.697 Å, c = 12.350 Å, β = 91.3 °
   Er: 8 O at 2.25–2.37 Å
   P: 4 O at 1.46–1.63 Å
   O: 1 to 2 P at 1.46–1.63 Å, 0 to 1 Er at 2.25–2.37 Å

# Polymorphs of ErP3O9

A) P2_1/c, 185.1 Å³ per formula unit, relative energy 8 meV/atom
   Er: 6 O at 2.20–2.26 Å
   P: 4 O at 1.48–1.60 Å
   O: 1 to 2 P at 1.48–1.60 Å, 0 to 1 Er at 2.20–2.26 Å

B) P2_1/m, 183.3 Å³ per formula unit, relative energy 0 meV/atom
   Er: 6 O at 2.21–2.26 Å
   P: 4 O at 1.48–1.60 Å
   O: 1 to 2 P at 1.48–1.60 Å, 0 to 1 Er at 2.21–2.26 Å

# Polymorphs of PbEr2S4

a) Pnma, 166.2 Å³ per formula unit, relative energy 3 meV/atom
   Er: 6 S at 2.65–2.75 Å
   Pb: 8 S at 2.95–3.55 Å
   S: 3 Er at 2.65–2.75 Å, 2 Pb at 2.95–3.55 Å
b) Cmc2_1, 167.4 Å³ per formula unit, relative energy 0 meV/atom
   Er: 6 S at 2.66–2.75 Å
   Pb: 7 S at 2.81–3.37 Å
   S: 3 Er at 2.66–2.75 Å, 1 to 2 Pb at 2.81–3.37 Å

# Polymorphs of Er3Pb

A) I4/mmm, 108.6 Å³ per formula unit, energy above the lowest 0 meV/atom; a = 4.576 Å, c = 10.372 Å
   Er (0.000, 0.500, 0.250): 12 Er at 3.24–4.58 Å, 4 Pb at 3.46 Å
   Er (0.500, 0.500, 0.000): 4 Pb at 3.24 Å, 12 Er at 3.46–4.58 Å
   Pb (0.000, 0.000, 0.000): 12 Er at 3.24–3.46 Å
B) P6_3/mmc, 108.0 Å³ per formula unit, energy above the lowest 5 meV/atom; a = 6.715 Å, c = 5.534 Å
   Er (0.168, 0.336, 0.250): 8 Er at 3.33–3.39 Å, 4 Pb at 3.36 Å
   Pb (0.333, 0.667, 0.750): 12 Er at 3.36 Å

# Polymorphs of ErPdSi (±0.5 kcal/mol)

A) C2/m, 54.1 Å³ per formula unit, energy above the lowest 4.7 kcal/mol
   Er: 6 Si at 2.96–3.28 Å, 6 Pd at 2.99–3.11 Å, 6 Er at 3.38–4.19 Å
   Si: 1 Si at 2.42 Å, 3 Pd at 2.44–2.63 Å, 6 Er at 2.96–3.28 Å
   Pd: 3 Si at 2.44–2.63 Å, 3 Pd at 2.89–3.44 Å, 6 Er at 2.99–3.11 Å
B) Pmmn, 53.9 Å³ per formula unit, energy above the lowest 0.0 kcal/mol
   Er: 6 Si at 2.92 Å, 6 Pd at 3.14 Å, 6 Er at 3.47–4.28 Å
   Er: 6 Pd at 3.02–3.04 Å, 6 Si at 3.04–3.10 Å, 6 Er at 3.49–4.28 Å
   Er: 6 Pd at 2.86–3.05 Å, 6 Si at 2.97–3.15 Å, 6 Er at 3.47–4.28 Å
   Si: 3 Pd at 2.48–2.55 Å, 1 Si at 2.58 Å, 6 Er at 2.92–3.13 Å
   Si: 4 Pd at 2.49–2.73 Å, 6 Er at 2.93–3.15 Å
   Pd: 3 Si at 2.48 Å, 6 Er at 2.86–3.14 Å, 1 Pd at 2.97 Å
   Pd: 4 Si at 2.49–2.73 Å, 6 Er at 2.93–3.15 Å

# Crystal structures (±1.2 kcal/mol per atom)

Er5Pd2In4
Space group Pbam (No. 55), 22 atoms in the conventional cell
Cell: a = 7.936 Å, b = 17.939 Å, c = 3.557 Å
Er ×2 at 0.5000 0.5000 0.0000; neighbours 8 In at 3.17–3.28 Å, 6 Er at 3.34–4.38 Å
Er ×4 at 0.7421 0.2808 0.0000; neighbours 4 Pd at 2.90 Å, 6 In at 3.26–3.33 Å, 7 Er at 3.56–4.38 Å
Er ×4 at 0.6214 0.0815 0.0000; neighbours 2 Pd at 2.81 Å, 6 In at 3.17–3.30 Å, 6 Er at 3.34–3.89 Å
In ×4 at 0.7078 0.9313 0.5000; neighbours 1 Pd at 2.94 Å, 8 Er at 3.17–3.30 Å, 1 In at 3.27 Å
In ×4 at 0.5758 0.6502 0.5000; neighbours 2 Pd at 2.89–3.26 Å, 8 Er at 3.23–3.33 Å, 1 In at 3.27 Å
Pd ×4 at 0.5270 0.1956 0.5000; neighbours 6 Er at 2.81–2.91 Å, 3 In at 2.89–3.26 Å
Volume 253.2 Å³ per formula unit, formation energy -205 kcal/mol

Ti2IrNi
Space group Fm-3m (No. 225), 16 atoms in the conventional cell
Cell: a = 6.106 Å
Ti ×8 at 0.2500 0.7500 0.7500; neighbours 4 Ni at 2.64 Å, 4 Ir at 2.64 Å, 6 Ti at 3.05 Å
Ni ×4 at 0.0000 0.0000 0.0000; neighbours 8 Ti at 2.64 Å, 6 Ir at 3.05 Å
Ir ×4 at 0.0000 0.5000 0.0000; neighbours 8 Ti at 2.64 Å, 6 Ni at 3.05 Å
Volume 56.9 Å³ per formula unit, formation energy -57 kcal/mol
Same arrangement of atoms: MgRu2Sn, Mg2CuAg, Zr2TcOs, MgAg2Zn

InS2
Space group P4/nmm (No. 129), 6 atoms in the conventional cell, origin choice 2
Cell: a = 3.623 Å, c = 8.724 Å
In ×2 at 0.2500 0.2500 0.7093; neighbours 9 S at 2.64–3.12 Å
S ×2 at 0.2500 0.2500 0.3628; neighbours 5 In at 2.64–3.02 Å
S ×2 at 0.2500 0.7500 0.0000; neighbours 4 In at 3.12 Å
Volume 57.3 Å³ per formula unit, formation energy -14 kcal/mol

TlBa2Co2AlO7
Space group P2 (No. 3), 13 atoms in the conventional cell
Cell: a = 3.922 Å, b = 4.256 Å, c = 11.370 Å, β = 98.61 °
Ba ×2 at 0.1114 0.4870 0.2207; neighbours 9 O at 2.58–3.24 Å
Al ×1 at 0.0000 0.6171 0.5000; neighbours 4 O at 1.74–1.81 Å
Tl ×1 at 0.5000 0.9273 0.0000; neighbours 4 O at 2.09–2.28 Å
Co ×2 at 0.6416 0.0106 0.3787; neighbours 6 O at 1.95–2.45 Å
O ×2 at 0.5813 0.0262 0.1821; neighbours 1 Tl at 2.09 Å, 1 Co at 2.21 Å, 4 Ba at 2.77–3.08 Å
O ×2 at 0.6968 0.4649 0.3871; neighbours 1 Al at 1.74 Å, 2 Co at 1.95–2.33 Å, 2 Ba at 2.67–2.75 Å
O ×2 at 0.1691 0.9117 0.4089; neighbours 1 Al at 1.81 Å, 3 Co at 1.98–2.45 Å, 2 Ba at 2.78–3.24 Å
O ×1 at 0.0000 0.6547 0.0000; neighbours 2 Tl at 2.28 Å, 2 Ba at 2.58 Å
Volume 187.7 Å³ per formula unit, formation energy -609 kcal/mol

# Polymorphs of ErPdAl (±1.9 kJ/mol)

1) Pnma, 57.2 Å³ per formula unit, energy above the lowest 0.0 kJ/mol; a = 6.799 Å, b = 4.365 Å, c = 7.703 Å
   Er (0.531, 0.750, 0.319): 6 Pd at 2.82–3.80 Å, 6 Al at 3.04–3.23 Å, 6 Er at 3.56–4.37 Å
   Al (0.645, 0.750, 0.937): 4 Pd at 2.58–2.65 Å, 6 Er at 3.04–3.23 Å
   Pd (0.771, 0.750, 0.618): 4 Al at 2.58–2.65 Å, 6 Er at 2.82–3.80 Å
2) P-62m, 57.4 Å³ per formula unit, energy above the lowest 3.7 kJ/mol; a = 7.175 Å, c = 3.860 Å
   Er (0.415, 0.000, 0.500): 5 Pd at 2.90–2.98 Å, 6 Al at 3.12–3.23 Å, 6 Er at 3.74–3.86 Å
   Al (0.757, 0.000, 0.000): 4 Pd at 2.60–2.77 Å, 2 Al at 3.02 Å, 6 Er at 3.12–3.23 Å
   Pd (0.333, 0.667, 0.000): 3 Al at 2.77 Å, 6 Er at 2.90 Å
   Pd (0.000, 0.000, 0.500): 6 Al at 2.60 Å, 3 Er at 2.98 Å

# Polymorphs of ErPdGe (±0.5 kcal/mol)

1) Imm2, 55.7 Å³ per formula unit, energy above the lowest 0.0 kcal/mol; a = 4.335 Å, b = 20.570 Å, c = 7.499 Å
   Er: 6 Ge at 2.95–3.21 Å, 6 Pd at 2.91–3.19 Å, 6 Er at 3.47–4.34 Å
   Ge: 3 to 4 Pd at 2.52–2.86 Å, 0 to 1 Ge at 2.70 Å, 6 Er at 2.95–3.21 Å
   Pd: 3 to 4 Ge at 2.52–2.86 Å, 6 Er at 2.91–3.19 Å, 0 to 1 Pd at 2.98 Å
2) C2/m, 56.2 Å³ per formula unit, energy above the lowest 6.2 kcal/mol; a = 10.262 Å, b = 4.287 Å, c = 6.877 Å, β = 132.0 °
   Er: 6 Ge at 3.00–3.22 Å, 6 Pd at 3.00–3.16 Å, 6 Er at 3.38–4.29 Å
   Ge: 3 Pd at 2.48–2.69 Å, 1 Ge at 2.55 Å, 6 Er at 3.00–3.22 Å
   Pd: 3 Ge at 2.48–2.69 Å, 1 Pd at 2.80 Å, 6 Er at 3.00–3.16 Å